## Reaction energies between solids at 0 K (calculated, from a machine-learned potential)

3 SrSe + Y2Te3 ⟶ 3 SrTe + Y2Se3   −40 ± 30 kJ/mol
3 K2O + Nd2S3 ⟶ 3 K2S + Nd2O3   −677 ± 30 kJ/mol
3 SrTe + 2 NdI3 ⟶ 3 SrI2 + Nd2Te3   −177 ± 40 kJ/mol
2 BaBr2 + HfTe2 ⟶ 2 BaTe + HfBr4   262 ± 30 kJ/mol
Al2Se3 + 2 GaF3 ⟶ 2 AlF3 + Ga2Se3   −610 ± 40 kJ/mol
3 BaSe + Al2Te3 ⟶ 3 BaTe + Al2Se3   −66 ± 30 kJ/mol